Polymorphs of MgMoW3Te4S4 (computed, ±2 kcal/mol)

A) R3m, 372.7 Å³ per formula unit, relative energy 10.7 kcal/mol; a = 3.339 Å, c = 115.781 Å
   Mg: 2 S at 2.65–2.73 Å
   Te: 3 W at 2.69 Å
   Mo: 6 S at 2.44 Å
   W: 0 to 6 Te at 2.69 Å, 0 to 6 W at 3.34 Å, 0 to 6 S at 2.44 Å
   S: 0 to 3 Mo at 2.44 Å, 0 to 1 Mg at 2.65–2.73 Å, 0 to 3 W at 2.44 Å
B) Cm, 278.5 Å³ per formula unit, relative energy 0.0 kcal/mol; a = 5.738 Å, b = 3.313 Å, c = 29.362 Å, β = 93.7 °
   Mg: 2 Te at 3.10–3.14 Å, 6 Mg at 3.31 Å
   Te: 0 to 3 W at 2.69 Å, 0 to 1 Mg at 3.10–3.14 Å, 0 to 3 Mo at 2.68 Å
   Mo: 6 Te at 2.68 Å, 6 Mo at 3.31 Å
   W: 0 to 6 S at 2.44 Å, 0 to 6 Te at 2.69 Å, 0 to 6 W at 3.31 Å
   S: 3 W at 2.44 Å
C) R3m, 278.6 Å³ per formula unit, relative energy 10.4 kcal/mol; a = 3.320 Å, c = 87.571 Å
   Mg: 2 Te at 3.12 Å, 6 Mg at 3.32 Å
   Te: 3 W at 2.68 Å, 0 to 1 Mg at 3.12 Å
   Mo: 6 S at 2.44 Å
   W: 0 to 6 Te at 2.68 Å, 0 to 6 W at 3.32 Å, 0 to 6 S at 2.44 Å
   S: 0 to 3 Mo at 2.44 Å, 0 to 3 W at 2.44 Å
D) P3m1, 383.7 Å³ per formula unit, relative energy 10.2 kcal/mol; a = 3.322 Å, c = 40.142 Å
   Mg: 6 Mg at 3.32 Å
   Te: 0 to 3 W at 2.69 Å, 0 to 3 Mo at 2.68 Å
   Mo: 6 Te at 2.68 Å, 6 Mo at 3.32 Å
   W: 0 to 6 S at 2.44 Å, 0 to 6 Te at 2.69 Å, 0 to 6 W at 3.32 Å
   S: 3 W at 2.44 Å

* * *

Polymorphs of MoWTeSe3 (±4 kJ/mol)

A) P3m1, 172.8 Å³ per formula unit, energy above the lowest 0.3 kJ/mol; a = 3.330 Å, c = 35.984 Å
   Te: 3 Mo at 2.68 Å
   Mo: 0 to 6 Se at 2.53 Å, 0 to 6 Te at 2.68 Å, 0 to 6 Mo at 3.33 Å
   W: 6 Se at 2.53 Å
   Se: 0 to 3 W at 2.53 Å, 0 to 3 Mo at 2.53 Å
B) P3m1, 172.8 Å³ per formula unit, energy above the lowest 11.9 kJ/mol; a = 3.334 Å, c = 35.897 Å
   Te: 3 W at 2.69 Å
   Mo: 6 Se at 2.53 Å
   W: 0 to 6 Te at 2.69 Å, 0 to 6 W at 3.33 Å, 0 to 6 Se at 2.54 Å
   Se: 0 to 3 Mo at 2.53 Å, 0 to 3 W at 2.54 Å
C) P3m1, 169.5 Å³ per formula unit, energy above the lowest 0.8 kJ/mol; a = 3.331 Å, c = 35.271 Å
   Te: 3 Mo at 2.68 Å
   Mo: 0 to 6 Te at 2.68 Å, 0 to 6 Mo at 3.33 Å, 0 to 6 Se at 2.53 Å
   W: 6 Se at 2.53 Å
   Se: 0 to 3 Mo at 2.53 Å, 0 to 3 W at 2.53 Å
D) P3m1, 172.7 Å³ per formula unit, energy above the lowest 0.0 kJ/mol; a = 3.332 Å, c = 35.938 Å
   Te: 3 Mo at 2.68 Å
   Mo: 0 to 6 Te at 2.68 Å, 0 to 6 Mo at 3.33 Å, 0 to 6 Se at 2.53 Å
   W: 6 Se at 2.53 Å
   Se: 0 to 3 Mo at 2.53 Å, 0 to 3 W at 2.53 Å